## Crystal structures (calculated, from a machine-learned potential, ±0.04 eV/atom)

### EuTmO3
Space group Pnma (No. 62), 20 atoms in the conventional cell
Cell: a = 5.932 Å, b = 8.299 Å, c = 5.672 Å
Eu ×4; neighbours 8 O at 2.27–3.05 Å
Tm ×4; neighbours 6 O at 2.19–2.26 Å
O ×4; neighbours 2 Tm at 2.26 Å, 2 Eu at 2.27–2.39 Å
O ×8; neighbours 2 Tm at 2.19 Å, 3 Eu at 2.28–3.05 Å
Volume 69.8 Å³ per formula unit, formation energy -3.651 eV/atom

### EuTm2O4
Space group Pnma (No. 62), 28 atoms in the conventional cell
Cell: a = 9.952 Å, b = 3.355 Å, c = 11.782 Å
Eu ×4; neighbours 8 O at 2.58–2.84 Å
Tm ×4; neighbours 6 O at 2.19–2.31 Å
Tm ×4; neighbours 6 O at 2.22–2.29 Å
O ×4; neighbours 3 Tm at 2.19–2.22 Å, 2 Eu at 2.73–2.84 Å
O ×4; neighbours 3 Tm at 2.22–2.29 Å, 2 Eu at 2.58 Å
O ×4; neighbours 3 Tm at 2.23–2.26 Å, 2 Eu at 2.72 Å
O ×4; neighbours 3 Tm at 2.27–2.31 Å, 2 Eu at 2.58 Å
Volume 98.4 Å³ per formula unit, formation energy -3.707 eV/atom

### EuUO3
Space group Pnma (No. 62), 20 atoms in the conventional cell
Cell: a = 6.154 Å, b = 8.560 Å, c = 5.989 Å
Eu ×4; neighbours 8 O at 2.47–3.10 Å
U ×4; neighbours 6 O at 2.24–2.26 Å
O ×8; neighbours 2 U at 2.24 Å, 3 Eu at 2.49–3.10 Å
O ×4; neighbours 2 U at 2.26 Å, 2 Eu at 2.47–2.61 Å
Volume 78.9 Å³ per formula unit, formation energy -3.477 eV/atom

### EuVO3
Space group Pm-3m (No. 221), 5 atoms in the conventional cell
Cell: a = 3.821 Å
Eu ×1; neighbours 12 O at 2.70 Å
V ×1; neighbours 6 O at 1.91 Å
O ×3; neighbours 2 V at 1.91 Å, 4 Eu at 2.70 Å
Volume 55.8 Å³ per formula unit, formation energy -3.018 eV/atom
Same arrangement of atoms: CsPbCl3, CaRuO3, HoSbO3, RbAuBr3


## Crystal structure (±1.2 kcal/mol per atom)

### EuOs2P2
Space group I4/mmm (No. 139), 10 atoms in the conventional cell
Cell: a = 4.040 Å, c = 10.756 Å
Eu ×2 at 0.0000 0.0000 0.0000
P ×4 at 0.5000 0.5000 0.1421
Os ×4 at 0.5000 0.0000 0.2500
Volume 87.8 Å³ per formula unit, formation energy -74 kcal/mol